## Relaxed crystal structure (computed, ±1.2 kcal/mol per atom)

YNi2
Space group Fd-3m (No. 227), 24 atoms in the conventional cell, origin choice 2
Cell: a = 7.169 Å
Y ×8 at 0.3750 0.8750 0.3750; neighbours 12 Ni at 2.97 Å, 4 Y at 3.10 Å
Ni ×16 at 0.7500 0.2500 0.0000; neighbours 6 Ni at 2.53 Å, 6 Y at 2.97 Å
Volume 46.1 Å³ per formula unit, formation energy -29 kcal/mol
Same arrangement of atoms: ErPt2, PrNi2, Au2Bi, DyIr2